Crystal structures (calculated, ±0.7 kcal/mol per atom)

K2S5
Space group P2_12_12_1 (No. 19), 28 atoms in the conventional cell
Cell: a = 6.393 Å, b = 6.560 Å, c = 16.934 Å
K ×4 at 0.9190 0.7449 0.3383
K ×4 at 0.3768 0.5859 0.0112
S ×4 at 0.0456 0.7473 0.1578
S ×4 at 0.7366 0.6595 0.1488
S ×4 at 0.0901 0.9155 0.5240
S ×4 at 0.9242 0.8632 0.6261
S ×4 at 0.9484 0.1157 0.6988
Volume 177.5 Å³ per formula unit, formation energy -115 kcal/mol

K2S3
Space group Cmc2_1 (No. 36), 20 atoms in the conventional cell
Cell: a = 7.270 Å, b = 9.861 Å, c = 7.342 Å
K ×4 at 0.5000 0.0760 0.1606
K ×4 at 0.5000 0.6054 0.8868
S ×8 at 0.2279 0.8404 0.0019
S ×4 at 0.5000 0.7051 0.3394
Volume 131.6 Å³ per formula unit, formation energy -111 kcal/mol

K2S5
Space group P2_12_12_1 (No. 19), 28 atoms in the conventional cell
Cell: a = 6.706 Å, b = 9.034 Å, c = 12.580 Å
K ×4 at 0.4209 0.6978 0.8812
K ×4 at 0.5872 0.9170 0.3592
S ×4 at 0.3325 0.6046 0.4049
S ×4 at 0.5813 0.4928 0.4436
S ×4 at 0.3615 0.0051 0.7834
S ×4 at 0.5717 0.2931 0.3735
S ×4 at 0.6647 0.3978 0.8565
Volume 190.5 Å³ per formula unit, formation energy -105 kcal/mol